## Crystal structures (calculated, from a machine-learned potential, ±0.03 eV per atom)

### CsTi6Se8
Space group P-3 (No. 147), 15 atoms in the conventional cell
Cell: a = 9.948 Å, c = 3.589 Å
Cs ×1 at 0.0000 0.0000 0.5000
Ti ×6 at 0.1320 0.6414 0.2515
Se ×2 at 0.6667 0.3333 0.2491
Se ×6 at 0.3039 0.9496 0.2462
Volume 307.6 Å³ per formula unit, formation energy -21.20 eV per formula unit

---

### CsV5Se8
Space group C2/m (No. 12), 28 atoms in the conventional cell
Cell: a = 18.547 Å, b = 3.559 Å, c = 9.056 Å, β = 103.72 °
Cs ×2 at 0.5000 0.0000 0.5000
V ×2 at 0.0000 0.0000 0.0000
V ×4 at 0.6522 0.0000 0.9966
V ×4 at 0.7082 0.0000 0.3437
Se ×4 at 0.9278 0.5000 0.8253
Se ×4 at 0.9116 0.0000 0.1747
Se ×4 at 0.8358 0.0000 0.5021
Se ×4 at 0.7589 0.0000 0.8431
Volume 290.3 Å³ per formula unit, formation energy -13.46 eV per formula unit

---

### Cs3Y7Se12
Space group Pmn2_1 (No. 31), 44 atoms in the conventional cell
Cell: a = 4.127 Å, b = 12.651 Å, c = 26.176 Å
Cs ×2 at 0.5000 0.0234 0.1263
Cs ×2 at 0.5000 0.4705 0.8667
Cs ×2 at 0.5000 0.3013 0.4750
Y ×2 at 0.5000 0.9601 0.4160
Y ×2 at 0.5000 0.5351 0.5862
Y ×2 at 0.5000 0.1667 0.7882
Y ×2 at 0.5000 0.3320 0.2116
Y ×2 at 0.0000 0.7451 0.4994
Y ×2 at 0.5000 0.8383 0.8156
Y ×2 at 0.5000 0.6658 0.1839
Se ×2 at 0.5000 0.1900 0.8962
Se ×2 at 0.5000 0.3139 0.1036
Se ×2 at 0.5000 0.9957 0.3032
Se ×2 at 0.5000 0.5034 0.6981
Se ×2 at 0.5000 0.8870 0.9204
Se ×2 at 0.5000 0.6187 0.0793
Se ×2 at 0.5000 0.8161 0.7097
Se ×2 at 0.5000 0.6853 0.2898
Se ×2 at 0.5000 0.1840 0.6807
Se ×2 at 0.5000 0.3138 0.3211
Se ×2 at 0.5000 0.8960 0.5174
Se ×2 at 0.5000 0.5902 0.4819
Volume 683.3 Å³ per formula unit, formation energy -46.98 eV per formula unit